Crystal structure (computed, ±0.03 eV per atom)

La5Mn5O16
Space group P1 (No. 1), 78 atoms in the conventional cell
Cell: a = 7.811 Å, b = 9.375 Å, c = 14.350 Å, α = 90.00 °, β = 105.44 °, γ = 114.09 °
La: neighbours 12 O at 2.40–3.25 Å
Mn: neighbours 6 O at 1.83–2.04 Å
O: neighbours 1 to 2 Mn at 1.83–2.04 Å, 3 to 4 La at 2.40–3.25 Å
Volume 305.9 Å³ per formula unit, formation energy −75.94 eV per formula unit

---

Crystal structure (±0.03 eV/atom)

NiNd2PtO6
Space group P2_1/c (No. 14), 20 atoms in the conventional cell
Cell: a = 5.391 Å, b = 5.719 Å, c = 9.408 Å, β = 124.90 °
Nd ×4; neighbours 9 O at 2.32–3.20 Å
Ni ×2; neighbours 6 O at 2.02–2.08 Å
Pt ×2; neighbours 6 O at 2.01–2.03 Å
O ×4; neighbours 1 Pt at 2.01 Å, 1 Ni at 2.02 Å, 3 Nd at 2.32–3.20 Å
O ×4; neighbours 1 Pt at 2.03 Å, 1 Ni at 2.08 Å, 3 Nd at 2.36–2.70 Å
O ×4; neighbours 1 Pt at 2.03 Å, 1 Ni at 2.07 Å, 3 Nd at 2.35–2.69 Å
Volume 118.9 Å³ per formula unit, formation energy -2.412 eV/atom